## Crystal structure (calculated, ±0.03 eV per atom)

Dy3GaFeS7
Space group P6_3 (No. 173), 24 atoms in the conventional cell
Cell: a = 9.589 Å, c = 6.070 Å
Dy ×6; neighbours 8 S at 2.74–3.70 Å
Ga ×2; neighbours 4 S at 2.24–2.27 Å
Fe ×2; neighbours 6 S at 2.48–2.56 Å
S ×6; neighbours 1 Ga at 2.27 Å, 3 Dy at 2.75–2.95 Å
S ×2; neighbours 1 Ga at 2.24 Å, 3 Dy at 2.74 Å
S ×6; neighbours 2 Fe at 2.48–2.56 Å, 4 Dy at 2.75–3.70 Å
Volume 241.6 Å³ per formula unit, formation energy -21.43 eV per formula unit
Same arrangement of atoms: BePr3CrS7, BeCe3CrS7, Pr3AlFeS7, CoPr3AlS7